MgMMoS4 (Imm2), M = Al, Ga and In (calculated, machine-learned potential, ±0.03 eV per atom)

compound: MgAlMoS4, MgGaMoS4, MgInMoS4
a (Å): 6.857, 6.854, 6.940
b (Å): 7.234, 7.291, 7.502
c (Å): 10.561, 10.666, 10.932
M–S distance (Å): 2.37, 2.40, 2.56
formation energy from the elements (eV per formula unit): −8.09, −6.71, −6.57

---

MgRMoS4 (Imm2), R = Cr, Mn, Fe, Co and Ni (±0.7 kcal/mol per atom)

compound: MgCrMoS4, MgMnMoS4, MgFeMoS4, MgCoMoS4, MgNiMoS4
a (Å): 6.841, 6.861, 6.881, 6.734, 6.788
b (Å): 7.292, 7.297, 7.277, 7.156, 7.185
c (Å): 10.478, 10.824, 10.569, 10.323, 10.502
volume per formula unit (Å³): 130.7, 135.5, 132.3, 124.4, 128.1
R–S distance (Å): 2.41, 2.47, 2.43, 2.30, 2.36
formation energy from the elements (kcal/mol): -161, -158, -130, -128, -126

---

MgRWS4 (Imm2), R = Sc, Cr, Mn, Co and Ni (±3 kJ/mol per atom)

MgScWS4: a 6.932 Å; b 7.491 Å; c 10.687 Å; volume per formula unit 138.7 Å³; R–S distance 2.53 Å; energy of formation -923 kJ/mol. MgCrWS4: a 6.806 Å; b 7.300 Å; c 10.478 Å; volume per formula unit 130.1 Å³; R–S distance 2.41 Å; energy of formation -624 kJ/mol. MgMnWS4: a 6.866 Å; b 7.320 Å; c 10.870 Å; volume per formula unit 136.6 Å³; R–S distance 2.50 Å; energy of formation -639 kJ/mol. MgCoWS4: a 6.719 Å; b 7.167 Å; c 10.319 Å; volume per formula unit 124.2 Å³; R–S distance 2.30 Å; energy of formation -497 kJ/mol. MgNiWS4: a 6.781 Å; b 7.203 Å; c 10.548 Å; volume per formula unit 128.8 Å³; R–S distance 2.38 Å; energy of formation -507 kJ/mol.

---

MgTWS4 (Imm2), T = Sc, Y and La (±0.03 eV/atom)

compound,a (Å),b (Å),c (Å),volume per formula unit (Å³),formation energy (eV/atom)
MgScWS4,6.932,7.491,10.687,138.7,-1.367
MgYWS4,7.027,7.728,10.881,147.7,-1.395
MgLaWS4,7.114,8.013,11.067,157.7,-1.299

---

MgQ2Al (Fm-3m), Q = Pm, Gd, Ho, Er and Lu (±0.05 eV/atom)

compound: MgPm2Al, MgGd2Al, MgHo2Al, MgEr2Al, MgLu2Al
a (Å): 7.445, 7.376, 7.252, 7.226, 7.151
volume per formula unit (Å³): 103.2, 100.3, 95.4, 94.3, 91.4
shortest distance from Q (Å): 3.22, 3.19, 3.14, 3.13, 3.10
energy of formation (eV/atom): -0.309, -0.300, -0.321, -0.309, -0.281

---

MgG2Cu2 (P4/mbm), G = La, Ce, Pr, Nd, Sm, Tb, Dy, Ho, Er and Tm (±1.2 kcal/mol per atom)

| compound | a (Å) | c (Å) | G–Cu distance (Å) | formation energy from the elements (kcal/mol) |
| --- | --- | --- | --- | --- |
| MgLa2Cu2 | 7.955 | 3.868 | 3.02 | -20 |
| MgCe2Cu2 | 7.887 | 3.784 | 2.98 | -20 |
| MgPr2Cu2 | 7.818 | 3.788 | 2.96 | -22 |
| MgNd2Cu2 | 7.774 | 3.776 | 2.95 | -22 |
| MgSm2Cu2 | 7.714 | 3.752 | 2.93 | -24 |
| MgTb2Cu2 | 7.627 | 3.693 | 2.90 | -25 |
| MgDy2Cu2 | 7.610 | 3.668 | 2.89 | -27 |
| MgHo2Cu2 | 7.584 | 3.650 | 2.87 | -27 |
| MgEr2Cu2 | 7.564 | 3.634 | 2.87 | -28 |
| MgTm2Cu2 | 7.547 | 3.625 | 2.86 | -27 |